Relaxed crystal structure (calculated, ±0.7 kcal/mol per atom)

CuN6Br2
Space group P1 (No. 1), 9 atoms in the conventional cell
Cell: a = 5.973 Å, b = 6.527 Å, c = 6.806 Å, α = 85.36 °, β = 65.78 °, γ = 63.53 °
Cu ×1; neighbours 1 N at 2.04 Å, 2 Br at 2.21–2.28 Å
Br ×1; neighbours 1 Cu at 2.21 Å
Br ×1; neighbours 1 Cu at 2.28 Å
N ×1; neighbours 1 N at 1.10 Å
N ×1; neighbours 1 N at 1.10 Å
N ×1; neighbours 1 N at 1.10 Å
N ×1; neighbours 1 N at 1.10 Å
N ×1; neighbours 1 N at 1.10 Å, 1 Cu at 2.04 Å
N ×1; neighbours 1 N at 1.10 Å
Volume 214.9 Å³ per formula unit, formation energy −5 kcal/mol

* * *

Relaxed crystal structures

CuN2Br3
Space group Pc (No. 7), 24 atoms in the conventional cell
Cell: a = 3.639 Å, b = 10.769 Å, c = 12.901 Å, β = 92.12 °
Cu ×2 at 0.3088 0.2196 0.2732; neighbours 2 N at 1.86 Å, 4 Br at 2.59–2.93 Å
Cu ×2 at 0.3427 0.2705 0.8498; neighbours 3 N at 1.86–1.94 Å, 4 Br at 2.85–3.11 Å
Br ×2 at 0.5908 0.4455 0.3738; neighbours 1 N at 1.91 Å, 1 Cu at 2.93 Å
Br ×2 at 0.2522 0.1859 0.4709; neighbours 1 N at 1.84 Å, 1 Cu at 2.59 Å
Br ×2 at 0.6189 0.3735 0.0636; neighbours 1 N at 1.91 Å, 1 Cu at 3.11 Å
Br ×2 at 0.2814 0.0977 0.0195; neighbours 1 N at 1.88 Å, 1 Cu at 2.89 Å
Br ×2 at 0.8079 0.0171 0.2724; neighbours 1 N at 1.88 Å, 2 Cu at 2.84 Å
Br ×2 at 0.8179 0.3374 0.6877; neighbours 1 N at 1.90 Å, 2 Cu at 2.85–2.87 Å
N ×2 at 0.8307 0.7526 0.3149; neighbours 2 Cu at 1.86–1.92 Å, 1 Br at 1.90 Å
N ×2 at 0.8072 0.8099 0.7528; neighbours 2 Cu at 1.86 Å, 1 Br at 1.88 Å
N ×2 at 0.9885 0.9586 0.9843; neighbours 2 Br at 1.84–1.88 Å
N ×2 at 0.3560 0.4172 0.9375; neighbours 2 Br at 1.91 Å, 1 Cu at 1.94 Å
Volume 126.3 Å³ per formula unit, formation energy 132 kcal/mol

---

CuN2Br4O2
Space group Pc (No. 7), 18 atoms in the conventional cell
Cell: a = 5.906 Å, b = 7.017 Å, c = 11.141 Å, β = 116.52 °
Cu ×2 at 0.9764 0.7392 0.9837; neighbours 2 O at 1.91 Å, 2 Br at 2.33–2.71 Å
Br ×2 at 0.1904 0.8613 0.2415; neighbours 1 Br at 2.33 Å, 1 Cu at 2.71 Å
Br ×2 at 0.7328 0.7669 0.7522; neighbours 1 Cu at 2.33 Å
Br ×2 at 0.5713 0.1918 0.5841; neighbours 2 O at 1.72–1.76 Å
Br ×2 at 0.4185 0.6005 0.3657; neighbours 1 Br at 2.33 Å
N ×2 at 0.0907 0.6214 0.5456; neighbours 1 N at 1.10 Å
N ×2 at 0.0505 0.7740 0.5460; neighbours 1 N at 1.10 Å
O ×2 at 0.7072 0.6414 0.0179; neighbours 1 Br at 1.76 Å, 1 Cu at 1.92 Å
O ×2 at 0.2621 0.8287 0.9634; neighbours 1 Br at 1.72 Å, 1 Cu at 1.91 Å
Volume 206.5 Å³ per formula unit, formation energy 2 kcal/mol

---

Cu4N4Br6O
Space group P-42_1c (No. 114), 30 atoms in the conventional cell
Cell: a = 8.272 Å, c = 9.526 Å
Cu ×8 at 0.6775 0.5594 0.6144; neighbours 1 N at 1.81 Å, 1 O at 1.89 Å, 3 Br at 2.43–2.49 Å
Br ×4 at 0.5000 0.5000 0.8128; neighbours 2 Cu at 2.44 Å
Br ×8 at 0.6491 0.8313 0.5049; neighbours 2 Cu at 2.43–2.49 Å
N ×8 at 0.8461 0.6170 0.7248; neighbours 1 Cu at 1.81 Å
O ×2 at 0.5000 0.5000 0.5000; neighbours 4 Cu at 1.89 Å
Volume 325.9 Å³ per formula unit, formation energy 316 kcal/mol

---

Na2CuYBr6
Space group Fm-3m (No. 225), 40 atoms in the conventional cell
Cell: a = 10.732 Å
Na ×8 at 0.7500 0.7500 0.7500
Y ×4 at 0.0000 0.0000 0.0000; neighbours 6 Br at 2.74 Å
Cu ×4 at 0.5000 0.0000 0.0000; neighbours 6 Br at 2.63 Å
Br ×24 at 0.2554 0.0000 0.0000; neighbours 1 Cu at 2.63 Å, 1 Y at 2.74 Å
Volume 309.0 Å³ per formula unit, formation energy -351 kcal/mol

---

CuBr2O8
Space group Pbca (No. 61), 44 atoms in the conventional cell
Cell: a = 6.509 Å, b = 9.016 Å, c = 11.631 Å
Cu ×4 at 0.0000 0.0000 0.0000; neighbours 6 O at 1.77–2.39 Å
Br ×8 at 0.2304 0.2305 0.8528; neighbours 3 O at 1.61–1.78 Å
O ×8 at 0.1965 0.4707 0.6021; neighbours 1 Cu at 1.77 Å
O ×8 at 0.2416 0.4095 0.8713; neighbours 1 Br at 1.63 Å, 1 Cu at 2.39 Å
O ×8 at 0.0328 0.1965 0.9549; neighbours 1 Br at 1.78 Å, 1 Cu at 1.86 Å
O ×8 at 0.1203 0.2008 0.7307; neighbours 1 Br at 1.61 Å
Volume 170.6 Å³ per formula unit, formation energy 116 kcal/mol

---

CuBrO2
Space group C2 (No. 5), 16 atoms in the conventional cell
Cell: a = 11.556 Å, b = 6.932 Å, c = 3.639 Å, β = 90.18 °
Cu ×4 at 0.1652 0.5072 0.2515; neighbours 2 O at 1.92 Å, 2 Br at 2.40 Å
Br ×4 at 0.1995 0.0083 0.2472; neighbours 2 Cu at 2.40 Å
O ×4 at 0.0529 0.3785 0.5522; neighbours 1 O at 1.28 Å, 1 Cu at 1.92 Å
O ×4 at 0.5533 0.1361 0.9484; neighbours 1 O at 1.29 Å, 1 Cu at 1.92 Å
Volume 72.9 Å³ per formula unit, formation energy -15 kcal/mol

---

Cu2BrO3
Space group P2_1/m (No. 11), 12 atoms in the conventional cell
Cell: a = 5.673 Å, b = 5.528 Å, c = 6.406 Å, β = 110.10 °
Cu ×2 at 0.5000 0.5000 0.5000; neighbours 4 O at 1.89–1.94 Å
Cu ×2 at 0.9928 0.7500 0.4877; neighbours 4 O at 1.83 Å
Br ×2 at 0.2548 0.7500 0.0176; neighbours 1 O at 1.83 Å
O ×2 at 0.5073 0.7500 0.2891; neighbours 1 Br at 1.83 Å, 2 Cu at 1.94 Å
O ×4 at 0.1452 0.4954 0.4004; neighbours 3 Cu at 1.83–1.89 Å
Volume 94.3 Å³ per formula unit, formation energy -54 kcal/mol

---

CuSb2BrO3
Space group Cmc2_1 (No. 36), 112 atoms in the conventional cell
Cell: a = 7.877 Å, b = 13.685 Å, c = 18.860 Å
Cu ×8 at 0.2733 0.0037 0.2825; neighbours 1 O at 2.17 Å, 3 Br at 2.40–2.44 Å
Cu ×4 at 0.0000 0.2438 0.2175; neighbours 1 O at 2.11 Å, 3 Br at 2.42 Å
Cu ×4 at 0.5000 0.2451 0.2898; neighbours 1 O at 2.08 Å, 3 Br at 2.43–2.46 Å
Sb ×4 at 0.0000 0.0661 0.5833; neighbours 3 O at 1.96–2.00 Å
Sb ×8 at 0.2675 0.1576 0.4234; neighbours 3 O at 1.95–2.00 Å
Sb ×4 at 0.0000 0.4217 0.0801; neighbours 3 O at 1.99 Å
Sb ×4 at 0.0000 0.0845 0.9253; neighbours 3 O at 1.99 Å
Sb ×8 at 0.7681 0.1610 0.0820; neighbours 3 O at 1.95–2.00 Å
Sb ×4 at 0.0000 0.4264 0.4221; neighbours 3 O at 1.96–1.99 Å
Br ×4 at 0.0000 0.4101 0.7241; neighbours 3 Cu at 2.41–2.46 Å
Br ×4 at 0.5000 0.4126 0.7782; neighbours 3 Cu at 2.43 Å
Br ×8 at 0.2529 0.3351 0.2486; neighbours 3 Cu at 2.40–2.43 Å
O ×4 at 0.0000 0.4546 0.5241; neighbours 2 Sb at 1.96–2.00 Å
O ×8 at 0.1828 0.4804 0.8955; neighbours 2 Sb at 1.99 Å, 1 Cu at 2.17 Å
O ×4 at 0.0000 0.2071 0.1088; neighbours 2 Sb at 2.00 Å, 1 Cu at 2.11 Å
O ×8 at 0.1865 0.1488 0.9792; neighbours 2 Sb at 1.98 Å
O ×4 at 0.0000 0.2983 0.8953; neighbours 2 Sb at 2.00 Å, 1 Cu at 2.08 Å
O ×8 at 0.1859 0.0244 0.1050; neighbours 2 Sb at 1.95 Å
O ×8 at 0.6841 0.1418 0.5243; neighbours 2 Sb at 1.95–1.99 Å
O ×4 at 0.5000 0.4595 0.9791; neighbours 2 Sb at 1.99 Å
Volume 127.1 Å³ per formula unit, formation energy -194 kcal/mol